## Relaxed crystal structures (calculated, ±0.03 eV per atom)

### Li3Co3CuO8
Space group R-3m (No. 166), 45 atoms in the conventional cell
Cell: a = 5.610 Å, c = 14.062 Å
Li ×9; neighbours 6 O at 2.09–2.11 Å
Co ×9; neighbours 6 O at 1.90–1.92 Å
Cu ×3; neighbours 6 O at 1.93 Å
O ×18; neighbours 2 Co at 1.90 Å, 1 Cu at 1.93 Å, 2 Li at 2.11 Å
O ×6; neighbours 3 Co at 1.92 Å, 3 Li at 2.09 Å
Volume 127.8 Å³ per formula unit, formation energy -21.64 eV per formula unit
Same arrangement of atoms: Mg3Ni3MnO8, Li3Co3FeO8, Li3NiCr3O8, Li3MnFe3O8

### Li2MnFeB2O6
Space group P-6 (No. 174), 36 atoms in the conventional cell
Cell: a = 8.103 Å, c = 6.203 Å
Li ×6; neighbours 4 O at 1.93–1.97 Å
Mn ×3; neighbours 5 O at 2.07–2.15 Å
Fe ×3; neighbours 5 O at 2.00–2.13 Å
B ×1; neighbours 3 O at 1.38 Å
B ×1; neighbours 3 O at 1.38 Å
B ×2; neighbours 3 O at 1.38 Å
B ×2; neighbours 3 O at 1.38 Å
O ×3; neighbours 1 B at 1.38 Å, 2 Li at 1.97 Å, 1 Fe at 2.00 Å
O ×3; neighbours 1 B at 1.38 Å, 2 Li at 1.95 Å, 1 Mn at 2.07 Å
O ×6; neighbours 1 B at 1.38 Å, 1 Li at 1.96 Å, 1 Fe at 2.09 Å, 1 Mn at 2.15 Å
O ×6; neighbours 1 B at 1.38 Å, 1 Li at 1.93 Å, 1 Fe at 2.13 Å, 1 Mn at 2.15 Å
Volume 117.6 Å³ per formula unit, formation energy -28.40 eV per formula unit

### KSe3
Space group P1 (No. 1), 8 atoms in the conventional cell
Cell: a = 6.293 Å, b = 6.368 Å, c = 6.568 Å, α = 92.87 °, β = 96.59 °, γ = 106.40 °
K ×1; neighbours 9 Se at 3.26–4.08 Å
K ×1; neighbours 9 Se at 3.26–4.18 Å
Se ×1; neighbours 2 Se at 2.34–2.39 Å, 2 K at 3.43–3.52 Å
Se ×1; neighbours 2 Se at 2.35–2.39 Å, 2 K at 3.32–3.34 Å
Se ×1; neighbours 1 Se at 2.35 Å, 4 K at 3.26–3.32 Å
Se ×1; neighbours 1 Se at 2.34 Å, 4 K at 3.28–3.38 Å
Se ×1; neighbours 2 Se at 2.34 Å, 3 K at 3.61–4.18 Å
Se ×1; neighbours 2 Se at 2.35 Å, 3 K at 3.38–3.96 Å
Volume 124.9 Å³ per formula unit, formation energy -2.29 eV per formula unit

### Li3V3B2O10
Space group P1 (No. 1), 36 atoms in the conventional cell
Cell: a = 3.025 Å, b = 8.989 Å, c = 12.066 Å, α = 90.27 °, β = 90.17 °, γ = 90.31 °
Li ×1; neighbours 6 O at 2.04–2.34 Å
Li ×1; neighbours 6 O at 2.00–2.25 Å
Li ×1; neighbours 6 O at 2.00–2.35 Å
Li ×1; neighbours 6 O at 1.98–2.18 Å
Li ×1; neighbours 6 O at 1.91–2.30 Å
Li ×1; neighbours 6 O at 2.04–2.18 Å
V ×1; neighbours 6 O at 1.73–2.06 Å
V ×1; neighbours 6 O at 1.64–2.08 Å
V ×1; neighbours 6 O at 1.92–2.12 Å
V ×1; neighbours 6 O at 1.67–2.08 Å
V ×1; neighbours 6 O at 1.72–2.10 Å
V ×1; neighbours 6 O at 1.90–2.11 Å
B ×1; neighbours 3 O at 1.37–1.38 Å
B ×1; neighbours 3 O at 1.34–1.42 Å
B ×1; neighbours 3 O at 1.30–1.42 Å
B ×1; neighbours 3 O at 1.35–1.39 Å
O ×1; neighbours 2 V at 1.73–2.08 Å, 2 Li at 2.22–2.25 Å
O ×1; neighbours 3 V at 1.94–2.08 Å, 2 Li at 2.09–2.10 Å
O ×1; neighbours 1 B at 1.42 Å, 2 V at 2.01 Å, 1 Li at 2.34 Å
O ×1; neighbours 1 B at 1.38 Å, 3 V at 2.11 Å
O ×1; neighbours 1 B at 1.38 Å, 2 V at 2.05 Å, 1 Li at 2.11 Å
O ×1; neighbours 1 B at 1.34 Å, 1 V at 1.94 Å, 2 Li at 2.18–2.30 Å
O ×1; neighbours 1 B at 1.37 Å, 1 Li at 2.03 Å, 2 V at 2.05 Å
O ×1; neighbours 1 B at 1.37 Å, 2 V at 2.07 Å, 1 Li at 2.10 Å
O ×1; neighbours 1 V at 1.79 Å, 4 Li at 1.98–2.01 Å
O ×1; neighbours 3 V at 1.92–2.03 Å, 1 Li at 2.35 Å
O ×1; neighbours 1 V at 1.72 Å, 3 Li at 1.93–2.04 Å
O ×1; neighbours 1 V at 1.67 Å, 4 Li at 2.11–2.18 Å
O ×1; neighbours 1 B at 1.35 Å, 1 Li at 2.03 Å, 2 V at 2.10 Å
O ×1; neighbours 1 B at 1.42 Å, 2 V at 2.00 Å, 1 Li at 2.18 Å
O ×1; neighbours 1 B at 1.30 Å, 3 Li at 1.91–2.01 Å
O ×1; neighbours 1 B at 1.39 Å, 1 Li at 2.04 Å, 2 V at 2.05 Å
O ×1; neighbours 1 B at 1.38 Å, 2 V at 2.02 Å, 1 Li at 2.24 Å
O ×1; neighbours 1 B at 1.42 Å, 2 V at 2.00–2.02 Å, 1 Li at 2.07 Å
O ×1; neighbours 1 V at 1.64 Å, 4 Li at 2.04–2.30 Å
O ×1; neighbours 2 V at 1.84–1.90 Å, 2 Li at 2.06 Å
Volume 164.0 Å³ per formula unit, formation energy -45.55 eV per formula unit

### Fe4OF7
Space group Cm (No. 8), 48 atoms in the conventional cell
Cell: a = 14.340 Å, b = 6.705 Å, c = 6.536 Å, β = 116.94 °
Fe ×2; neighbours 1 O at 1.81 Å, 5 F at 1.98–2.09 Å
Fe ×2; neighbours 6 F at 1.98–2.09 Å
Fe ×2; neighbours 6 F at 1.98–2.11 Å
Fe ×2; neighbours 2 O at 1.87–1.93 Å, 4 F at 2.03–2.05 Å
Fe ×2; neighbours 6 F at 2.01–2.10 Å
Fe ×2; neighbours 1 O at 1.93 Å, 5 F at 2.07–2.20 Å
Fe ×2; neighbours 5 F at 2.00–2.17 Å, 1 O at 2.03 Å
Fe ×2; neighbours 1 O at 1.91 Å, 5 F at 2.03–2.16 Å
O ×2; neighbours 3 Fe at 1.81–2.03 Å
O ×2; neighbours 3 Fe at 1.87–1.93 Å
F ×2; neighbours 3 Fe at 2.04–2.17 Å
F ×2; neighbours 3 Fe at 1.99–2.10 Å
F ×4; neighbours 3 Fe at 2.03–2.10 Å
F ×4; neighbours 3 Fe at 1.98–2.11 Å
F ×4; neighbours 3 Fe at 2.00–2.16 Å
F ×2; neighbours 3 Fe at 1.98–2.13 Å
F ×2; neighbours 3 Fe at 1.98–2.11 Å
F ×2; neighbours 3 Fe at 2.03–2.20 Å
F ×2; neighbours 3 Fe at 1.98–2.12 Å
F ×4; neighbours 3 Fe at 2.00–2.11 Å
Volume 140.1 Å³ per formula unit, formation energy -28.17 eV per formula unit

### CuI4
Space group Fmm2 (No. 42), 20 atoms in the conventional cell
Cell: a = 6.079 Å, b = 8.518 Å, c = 13.525 Å
Cu ×4; neighbours 4 I at 2.57–2.59 Å
I ×8; neighbours 1 Cu at 2.59 Å, 2 I at 2.98–3.10 Å
I ×8; neighbours 1 Cu at 2.57 Å, 2 I at 3.04 Å
Volume 175.1 Å³ per formula unit, formation energy -0.34 eV per formula unit


## Crystal structures of MgCoCuO2 (±7 meV/atom)

a) P3m1, 66.3 Å³ per formula unit, relative energy 6 meV/atom; a = 3.148 Å, c = 7.723 Å
   Mg (0.000, 0.000, 0.770): 3 O at 1.94 Å
   Co (0.667, 0.333, 0.426): 4 O at 1.93–1.98 Å
   Cu (0.333, 0.667, 0.088): 1 O at 1.94 Å
   O (0.667, 0.333, 0.682): 3 Mg at 1.94 Å, 1 Co at 1.98 Å
   O (0.333, 0.667, 0.340): 3 Co at 1.93 Å, 1 Cu at 1.94 Å

b) R3m, 66.7 Å³ per formula unit, relative energy 0 meV/atom; a = 3.176 Å, c = 22.909 Å
   Mg (0.667, 0.333, 0.121): 3 O at 1.94 Å
   Co (0.000, 0.000, 0.236): 4 O at 1.93–2.00 Å
   Cu (0.667, 0.333, 0.348): 1 O at 1.95 Å
   O (0.000, 0.000, 0.149): 3 Mg at 1.94 Å, 1 Co at 2.00 Å
   O (0.667, 0.333, 0.263): 3 Co at 1.93 Å, 1 Cu at 1.95 Å


## Crystal structures of MgCo4Cu2O8

1) C2, 143.3 Å³ per formula unit, energy above the lowest 0 meV/atom
   Mg: 6 O at 2.01–2.07 Å
   Co: 6 O at 1.88–2.24 Å
   Cu: 3 O at 1.82–2.40 Å
   O: 3 Co at 1.88–2.24 Å, 0 to 1 Mg at 2.01–2.07 Å, 0 to 1 Cu at 1.82–2.40 Å

2) Imm2, 164.3 Å³ per formula unit, energy above the lowest 171 meV/atom
   Mg: 4 O at 1.90–1.94 Å
   Co: 4 to 5 O at 1.81–2.05 Å
   Cu: 4 O at 1.96–1.99 Å
   O: 0 to 1 Mg at 1.90–1.94 Å, 0 to 2 Cu at 1.96–1.99 Å, 1 to 3 Co at 1.81–2.05 Å


## Crystal structures of Co9Cu3O16 (±18 kJ/mol)

a) R3m, 261.8 Å³ per formula unit, energy above the lowest 90.7 kJ/mol
   Co: 4 to 6 O at 1.89–1.95 Å
   Cu: 4 to 6 O at 1.92–1.99 Å
   O: 2 to 4 Co at 1.89–1.95 Å, 0 to 2 Cu at 1.92–1.99 Å
b) C222, 257.1 Å³ per formula unit, energy above the lowest 0.0 kJ/mol
   Co: 4 to 6 O at 1.88–1.93 Å
   Cu: 4 O at 1.93 Å
   O: 3 to 4 Co at 1.88–1.93 Å, 0 to 1 Cu at 1.93 Å


## Crystal structures of MgCo4Cu3O12 (±3 kcal/mol)

a) Im-3, 173.3 Å³ per formula unit, relative energy 0.7 kcal/mol
   Mg: 12 O at 2.45 Å
   Co: 6 O at 1.88 Å
   Cu: 4 O at 1.84 Å
   O: 1 Cu at 1.84 Å, 2 Co at 1.88 Å, 1 Mg at 2.45 Å

b) R3, 173.6 Å³ per formula unit, relative energy 0.0 kcal/mol
   Mg: 9 O at 2.30–2.44 Å
   Co: 6 O at 1.86–1.91 Å
   Co: 6 O at 1.86–1.91 Å
   Cu: 4 O at 1.83–1.85 Å
   O: 1 Cu at 1.84 Å, 2 Co at 1.88–1.91 Å, 1 Mg at 2.30 Å
   O: 1 Cu at 1.83 Å, 2 Co at 1.86 Å
   O: 1 Cu at 1.85 Å, 2 Co at 1.87–1.91 Å, 1 Mg at 2.44 Å
   O: 1 Cu at 1.85 Å, 2 Co at 1.88 Å, 1 Mg at 2.30 Å


## Crystal structures of Mg6CoCu (±1.2 kcal/mol)

1) Amm2, 147.3 Å³ per formula unit, energy above the lowest 2.1 kcal/mol
   Mg: 2 Cu at 2.83–2.93 Å, 2 Co at 2.88 Å, 8 Mg at 2.99–3.11 Å
   Mg: 2 Cu at 2.72 Å, 9 Mg at 2.86–3.12 Å, 2 Co at 3.26 Å
   Mg: 2 Co at 2.76 Å, 9 Mg at 2.89–3.23 Å, 2 Cu at 3.29 Å
   Mg: 2 Co at 2.74 Å, 9 Mg at 2.86–3.23 Å
   Co: 12 Mg at 2.74–3.26 Å
   Cu: 10 Mg at 2.72–3.29 Å

2) Amm2, 145.9 Å³ per formula unit, energy above the lowest 0.0 kcal/mol
   Mg: 2 Co at 2.75 Å, 9 Mg at 2.82–3.48 Å, 2 Cu at 2.90–2.94 Å
   Mg: 10 Mg at 2.82–3.36 Å, 2 Co at 3.03 Å, 2 Cu at 3.40 Å
   Mg: 2 Cu at 2.76 Å, 9 Mg at 2.87–3.48 Å, 2 Co at 2.89–2.95 Å
   Mg: 10 Mg at 2.87–3.36 Å, 2 Cu at 3.05 Å, 2 Co at 3.40 Å
   Co: 12 Mg at 2.75–3.40 Å
   Cu: 12 Mg at 2.76–3.40 Å